# Relaxed crystal structure (calculated, ±5 kJ/mol per atom)

TaCoSb
Space group F-43m (No. 216), 12 atoms in the conventional cell
Cell: a = 5.920 Å
Ta ×4 at 0.7500 0.2500 0.7500; neighbours 4 Co at 2.56 Å, 6 Sb at 2.96 Å, 12 Ta at 4.19 Å
Co ×4 at 0.5000 0.5000 0.5000; neighbours 4 Sb at 2.56 Å, 4 Ta at 2.56 Å
Sb ×4 at 0.7500 0.7500 0.7500; neighbours 4 Co at 2.56 Å, 6 Ta at 2.96 Å
Volume 51.9 Å³ per formula unit, formation energy -55 kJ/mol
Same arrangement of atoms: YPtBi, LuNiBi, CeAuGe, KBaP

# Relaxed crystal structures (±1.5 kcal/mol per atom)

Tb5CoSb2
Space group Pnma (No. 62), 32 atoms in the conventional cell
Cell: a = 11.980 Å, b = 8.812 Å, c = 7.826 Å
Tb ×4 at 0.2936 0.7500 0.1538
Tb ×4 at 0.5017 0.7500 0.4558
Tb ×4 at 0.1963 0.7500 0.6236
Tb ×8 at 0.4341 0.9632 0.8179
Co ×4 at 0.0125 0.7500 0.4280
Sb ×8 at 0.1723 0.9920 0.9259
Volume 206.6 Å³ per formula unit, formation energy -154 kcal/mol

---

Co2SbTe
Space group P-6m2 (No. 187), 4 atoms in the conventional cell
Cell: a = 3.871 Å, c = 5.246 Å
Co ×2 at 0.0000 0.0000 0.7497
Sb ×1 at 0.6667 0.3333 0.5000
Te ×1 at 0.3333 0.6667 0.0000
Volume 68.1 Å³ per formula unit, formation energy -17 kcal/mol

---

U3Co3Sb4
Space group I-43d (No. 220), 40 atoms in the conventional cell
Cell: a = 9.271 Å
U ×12 at 0.5000 0.2500 0.6250
Co ×12 at 0.0000 0.7500 0.6250
Sb ×16 at 0.6680 0.1680 0.3320
Volume 199.2 Å³ per formula unit, formation energy -145 kcal/mol

---

VCoSb
Space group F-43m (No. 216), 12 atoms in the conventional cell
Cell: a = 5.797 Å
V ×4 at 0.0000 0.0000 0.5000
Co ×4 at 0.7500 0.2500 0.2500
Sb ×4 at 0.0000 0.0000 0.0000
Volume 48.7 Å³ per formula unit, formation energy -16 kcal/mol

---

Zr6CoSb2
Space group P-62m (No. 189), 9 atoms in the conventional cell
Cell: a = 7.748 Å, c = 3.609 Å
Zr ×3 at 0.2419 0.0000 0.0000
Zr ×3 at 0.5971 0.0000 0.5000
Co ×1 at 0.0000 0.0000 0.5000
Sb ×2 at 0.3333 0.6667 0.0000
Volume 187.6 Å³ per formula unit, formation energy -140 kcal/mol

---

Sc3Co
Space group Pnma (No. 62), 32 atoms in the conventional cell
Cell: a = 13.104 Å, b = 8.562 Å, c = 5.812 Å
Sc ×4 at 0.8536 0.2500 0.5466
Sc ×4 at 0.6118 0.2500 0.7972
Sc ×8 at 0.2888 0.4345 0.4084
Sc ×8 at 0.0346 0.4388 0.2467
Co ×4 at 0.9437 0.2500 0.9404
Co ×4 at 0.6793 0.2500 0.3737
Volume 81.5 Å³ per formula unit, formation energy -19 kcal/mol

---

ScCo2
Space group Fd-3m (No. 227), 24 atoms in the conventional cell, origin choice 2
Cell: a = 6.921 Å
Sc ×8 at 0.8750 0.3750 0.3750
Co ×16 at 0.2500 0.0000 0.7500
Volume 41.4 Å³ per formula unit, formation energy -24 kcal/mol

---

Sc2CoSi2
Space group C2/m (No. 12), 20 atoms in the conventional cell
Cell: a = 9.840 Å, b = 3.947 Å, c = 9.375 Å, β = 118.57 °
Sc ×4 at 0.6842 0.0000 0.1059
Sc ×4 at 0.0004 0.5000 0.6725
Co ×4 at 0.7265 0.5000 0.3735
Si ×4 at 0.0134 0.0000 0.8758
Si ×4 at 0.8568 0.0000 0.4316
Volume 79.9 Å³ per formula unit, formation energy -98 kcal/mol